RRh3 in P6_3/mmc (No. 194): R = Fe, Ru and Os (calculated, ±0.05 eV per atom)

| compound | a (Å) | c (Å) | volume per formula unit (Å³) | R–Rh distance (Å) | energy of formation (eV per formula unit) |
| --- | --- | --- | --- | --- | --- |
| FeRh3 | 5.349 | 4.301 | 53.3 | 2.64 | -0.18 |
| RuRh3 | 5.390 | 4.319 | 54.3 | 2.66 | 0.15 |
| OsRh3 | 5.398 | 4.332 | 54.7 | 2.66 | 0.28 |

---

ESbS in P2_1/c (No. 14): E = Fe, Ru and Os (±0.7 kcal/mol per atom)

compound,a (Å),b (Å),c (Å),β (°),E–S distance (Å),formation energy (kcal/mol)
FeSbS,6.008,5.907,6.005,112.2,2.21,−29
RuSbS,6.164,6.118,6.184,111.7,2.32,−37
OsSbS,6.191,6.132,6.210,111.5,2.33,−22

---

ZSbSe in P2_1/c (No. 14): Z = Fe, Ru and Os

compound  a (Å)  b (Å)  c (Å)  β (°)  formation energy from the elements (kcal/mol)
FeSbSe    6.191  6.088  6.203  113.2  -23
RuSbSe    6.331  6.283  6.371  113.0  -34
OsSbSe    6.357  6.299  6.400  112.7  -18

---

LSbTe in P2_1/c (No. 14): L = Fe, Ru and Os (±0.03 eV per atom)

compound,a (Å),b (Å),c (Å),β (°),volume per formula unit (Å³),L–Te distance (Å),energy of formation (eV per formula unit)
FeSbTe,6.469,6.346,6.496,114.5,60.7,2.49,−0.57
RuSbTe,6.586,6.513,6.642,114.2,65.0,2.58,−1.19
OsSbTe,6.609,6.521,6.672,113.8,65.8,2.60,−0.46

---

XTi2P3O12 in R-3 (No. 148): X = Mn, Fe, Ni and Zn

{"compound": "MnTi2P3O12", "a (Å)": "8.584", "c (Å)": "20.812", "volume per formula unit (Å³)": "221.4", "X–O distance (Å)": "2.21", "formation energy (eV per formula unit)": "-49.86"}
{"compound": "FeTi2P3O12", "a (Å)": "8.584", "c (Å)": "20.484", "volume per formula unit (Å³)": "217.9", "X–O distance (Å)": "2.16", "formation energy (eV per formula unit)": "-48.20"}
{"compound": "NiTi2P3O12", "a (Å)": "8.553", "c (Å)": "20.296", "volume per formula unit (Å³)": "214.3", "X–O distance (Å)": "2.11", "formation energy (eV per formula unit)": "-47.46"}
{"compound": "ZnTi2P3O12", "a (Å)": "8.565", "c (Å)": "20.441", "volume per formula unit (Å³)": "216.5", "X–O distance (Å)": "2.14", "formation energy (eV per formula unit)": "-48.67"}

---

Ga2G3 in Cc (No. 9): G = S, Se and Te

compound,a (Å),b (Å),c (Å),β (°),volume per formula unit (Å³),energy of formation (eV per formula unit)
Ga2S3,6.349,11.120,6.329,108.8,105.8,-4.34
Ga2Se3,6.636,11.628,6.626,108.7,121.1,-3.71
Ga2Te3,7.177,12.551,7.167,108.7,152.9,-2.04